Crystal structures (calculated, from a machine-learned potential, ±1.2 kcal/mol per atom)

Mg6WC
Space group Cmmm (No. 65), 16 atoms in the conventional cell
Cell: a = 8.016 Å, b = 9.436 Å, c = 4.208 Å
Mg ×4 at 0.2500 0.2500 0.0000
Mg ×4 at 0.2779 0.0000 0.5000
Mg ×4 at 0.0000 0.7725 0.5000
W ×2 at 0.0000 0.0000 0.0000
C ×2 at 0.0000 0.0000 0.5000
Volume 159.1 Å³ per formula unit, formation energy 52 kcal/mol

Mg14WC
Space group Pm (No. 6), 16 atoms in the conventional cell
Cell: a = 6.083 Å, b = 9.320 Å, c = 6.120 Å, β = 102.58 °
Mg ×1 at 0.0652 0.5000 0.3553
Mg ×1 at 0.6211 0.5000 0.9738
Mg ×1 at 0.5758 0.0000 0.4054
Mg ×1 at 0.5958 0.5000 0.4657
Mg ×1 at 0.1877 0.0000 0.9165
Mg ×1 at 0.0948 0.5000 0.8576
Mg ×2 at 0.8127 0.1805 0.0687
Mg ×2 at 0.3923 0.2383 0.6747
Mg ×2 at 0.3244 0.2581 0.1798
Mg ×2 at 0.8898 0.2405 0.5855
W ×1 at 0.1031 0.0000 0.3977
C ×1 at 0.9173 0.0000 0.6092
Volume 338.6 Å³ per formula unit, formation energy 70 kcal/mol

Mg14YC
Space group P1 (No. 1), 16 atoms in the conventional cell
Cell: a = 5.969 Å, b = 6.277 Å, c = 9.958 Å, α = 89.81 °, β = 89.95 °, γ = 76.39 °
Y ×1 at 0.0510 0.1167 0.9068
Mg ×1 at 0.4958 0.2660 0.7410
Mg ×1 at 0.6768 0.2010 0.4080
Mg ×1 at 0.6611 0.7108 0.9061
Mg ×1 at 0.6823 0.6841 0.4076
Mg ×1 at 0.1670 0.5967 0.9059
Mg ×1 at 0.2039 0.5722 0.4057
Mg ×1 at 0.9557 0.3770 0.6273
Mg ×1 at 0.9441 0.3845 0.1840
Mg ×1 at 0.2058 0.0719 0.4015
Mg ×1 at 0.4897 0.2623 0.0742
Mg ×1 at 0.3821 0.8034 0.6584
Mg ×1 at 0.3847 0.7929 0.1532
Mg ×1 at 0.8757 0.8902 0.6522
Mg ×1 at 0.8752 0.8929 0.1622
C ×1 at 0.9490 0.3773 0.4059
Volume 362.6 Å³ per formula unit, formation energy 29 kcal/mol

Mg6ZnC
Space group Amm2 (No. 38), 16 atoms in the conventional cell
Cell: a = 3.438 Å, b = 8.491 Å, c = 10.058 Å
Mg ×4 at 0.0000 0.6614 0.1366
Mg ×2 at 0.0000 0.5000 0.8802
Mg ×4 at 0.5000 0.7600 0.8949
Mg ×2 at 0.5000 0.5000 0.6296
Zn ×2 at 0.0000 0.5000 0.4055
C ×2 at 0.5000 0.5000 0.0218
Volume 146.8 Å³ per formula unit, formation energy 41 kcal/mol